# Numbers of N neighbours of Th, 25 sites with N alone (calculated)

- 6: share 56%
- 7: share 24%
- 8: share 8%
- 4: share 4%
- 10: share 4%
- 12: share 4%